Lowest-energy products of mixtures of solids, 0 K (computed)

B2S3 + Sc2S3: no products of lower energy found
Pr2S3 + 3 Ca = 2 Pr + 3 CaS   −61 ± 6 kcal/mol
FeCl2 + W: no products of lower energy found
P2S5 + 2 Na2S = S + 2 Na2PS3   −72 ± 10 kcal/mol
3 TcCl4 + 4 Y = 3 Tc + 4 YCl3   −694 ± 9 kcal/mol
TiCl4 + HCl: no products of lower energy found
FeI2 + Sm = Fe + SmI2   −100 ± 1.8 kcal/mol
2 AsCl5 + SbCl5 = Cl2 + SbAs2Cl13   −7 ± 8 kcal/mol
AsF3 + In = As + InF3   −46 ± 2 kcal/mol
CaCl2 + Dy: no products of lower energy found